Relaxed crystal structures (computed, from a machine-learned potential, ±1.5 kcal/mol per atom)

NpScTc2
Space group Fm-3m (No. 225), 16 atoms in the conventional cell
Cell: a = 6.560 Å
Np ×4 at 0.0000 0.0000 0.0000
Sc ×4 at 0.5000 0.5000 0.5000
Tc ×8 at 0.2500 0.2500 0.7500
Volume 70.6 Å³ per formula unit, formation energy -14 kcal/mol
Same arrangement of atoms: TmPd2Pb, YRh2Zn, LuCu2Al, TmPd2Sb

In4As3P
Space group Pmm2 (No. 25), 8 atoms in the conventional cell
Cell: a = 4.247 Å, b = 8.498 Å, c = 5.988 Å
In ×2 at 0.0000 0.2557 0.9962
In ×1 at 0.5000 0.0000 0.4964
In ×1 at 0.5000 0.5000 0.5111
As ×2 at 0.5000 0.2535 0.2500
As ×1 at 0.0000 0.0000 0.7506
P ×1 at 0.0000 0.5000 0.7496
Volume 216.1 Å³ per formula unit, formation energy -61 kcal/mol